Relaxed crystal structure (computed, ±0.07 eV per atom)

UNiAs
Space group P6_3/mmc (No. 194), 12 atoms in the conventional cell
Cell: a = 4.035 Å, c = 15.336 Å
U ×2 at 0.0000 0.0000 0.7500; neighbours 6 Ni at 2.98 Å, 6 As at 3.03 Å, 8 U at 3.83–4.04 Å
U ×2 at 0.0000 0.0000 0.5000; neighbours 6 As at 3.00 Å, 6 Ni at 3.05 Å, 8 U at 3.83–4.04 Å
Ni ×4 at 0.6667 0.3333 0.6285; neighbours 3 As at 2.33 Å, 6 U at 2.98–3.05 Å
As ×4 at 0.6667 0.3333 0.1237; neighbours 3 Ni at 2.33 Å, 6 U at 3.00–3.03 Å
Volume 54.1 Å³ per formula unit, formation energy -2.59 eV per formula unit
Same arrangement of atoms: NdNiAs, HoNiAs, TmNiAs, CeNiP